## Relaxed crystal structures (calculated, ±0.03 eV per atom)

VNICl3
Space group P-1 (No. 2), 12 atoms in the conventional cell
Cell: a = 6.751 Å, b = 6.884 Å, c = 7.513 Å, α = 90.02 °, β = 97.54 °, γ = 116.65 °
V ×2 at 0.8861 0.6219 0.8197; neighbours 1 N at 1.62 Å, 4 Cl at 2.18–2.41 Å
I ×2 at 0.3446 0.0835 0.6709; neighbours 1 N at 2.00 Å
N ×2 at 0.0997 0.8285 0.7622; neighbours 1 V at 1.62 Å, 1 I at 2.00 Å
Cl ×2 at 0.3524 0.2516 0.1487; neighbours 1 V at 2.18 Å
Cl ×2 at 0.7233 0.4441 0.5483; neighbours 1 V at 2.25 Å
Cl ×2 at 0.9864 0.6524 0.1375; neighbours 2 V at 2.38–2.41 Å
Volume 154.3 Å³ per formula unit, formation energy −4.06 eV per formula unit

Nb3ICl6
Space group Pa-3 (No. 205), 80 atoms in the conventional cell
Cell: a = 12.481 Å
Nb ×24 at 0.0600 0.5436 0.6465; neighbours 4 Cl at 2.43–2.45 Å, 2 Nb at 2.89 Å, 1 I at 3.13 Å
I ×8 at 0.6272 0.6272 0.6272; neighbours 3 Nb at 3.13 Å
Cl ×24 at 0.1243 0.7215 0.6017; neighbours 2 Nb at 2.43–2.44 Å
Cl ×24 at 0.2440 0.4789 0.6207; neighbours 2 Nb at 2.43–2.45 Å
Volume 243.0 Å³ per formula unit, formation energy −13.75 eV per formula unit

IClO
Space group R-3 (No. 148), 54 atoms in the conventional cell
Cell: a = 15.955 Å, c = 6.291 Å
I ×18 at 0.8741 0.2676 0.8553; neighbours 2 O at 1.90–2.26 Å, 1 Cl at 2.39 Å
Cl ×18 at 0.9436 0.8220 0.1760; neighbours 1 I at 2.39 Å
O ×18 at 0.0634 0.7513 0.4514; neighbours 2 I at 1.90–2.26 Å
Volume 77.1 Å³ per formula unit, formation energy −0.47 eV per formula unit

IClO3
Space group P1 (No. 1), 5 atoms in the conventional cell
Cell: a = 4.437 Å, b = 4.452 Å, c = 4.908 Å, α = 94.88 °, β = 95.70 °, γ = 98.87 °
I ×1 at 0.9751 0.9781 0.0202; neighbours 3 O at 1.76–2.00 Å
Cl ×1 at 0.3787 0.3763 0.5182; neighbours 1 O at 1.69 Å
O ×1 at 0.5784 0.9835 0.0210; neighbours 1 I at 1.76 Å
O ×1 at 0.0879 0.0802 0.4252; neighbours 1 Cl at 1.69 Å, 1 I at 2.00 Å
O ×1 at 0.9799 0.5820 0.0154; neighbours 1 I at 1.76 Å
Volume 94.8 Å³ per formula unit, formation energy −0.15 eV per formula unit

PrIClO13
Space group P-1 (No. 2), 64 atoms in the conventional cell
Cell: a = 5.915 Å, b = 12.161 Å, c = 14.811 Å, α = 74.98 °, β = 83.26 °, γ = 89.93 °
Pr ×2 at 0.0267 0.1638 0.9634; neighbours 8 O at 2.28–2.79 Å
Pr ×2 at 0.5064 0.3357 0.0358; neighbours 8 O at 2.28–2.79 Å
I ×2 at 0.9777 0.4622 0.9048; neighbours 6 O at 1.74–2.15 Å, 1 I at 3.22 Å
I ×2 at 0.4215 0.0385 0.0953; neighbours 6 O at 1.74–2.16 Å, 1 I at 3.23 Å
Cl ×2 at 0.8085 0.3784 0.4398; neighbours 4 O at 1.41–1.48 Å
Cl ×2 at 0.2204 0.0907 0.5590; neighbours 4 O at 1.41–1.48 Å
O ×2 at 0.1231 0.2212 0.7676; neighbours 1 O at 1.21 Å, 1 Pr at 2.79 Å
O ×2 at 0.5128 0.2976 0.2296; neighbours 1 O at 1.20 Å, 1 Pr at 2.79 Å
O ×2 at 0.8998 0.1396 0.2484; neighbours 1 O at 1.21 Å
O ×2 at 0.6126 0.3926 0.7290; neighbours 1 O at 1.21 Å
O ×2 at 0.2632 0.1750 0.0804; neighbours 1 I at 1.88 Å, 2 Pr at 2.33–2.38 Å
O ×2 at 0.8122 0.3263 0.9180; neighbours 1 I at 1.88 Å, 2 Pr at 2.34–2.39 Å
O ×2 at 0.0616 0.1647 0.2823; neighbours 1 O at 1.21 Å
O ×2 at 0.6186 0.2901 0.7457; neighbours 1 O at 1.21 Å
O ×2 at 0.2217 0.3662 0.9326; neighbours 1 I at 1.87 Å, 2 Pr at 2.37–2.63 Å
O ×2 at 0.6808 0.1357 0.0650; neighbours 1 I at 1.88 Å, 2 Pr at 2.36–2.59 Å
O ×2 at 0.8951 0.4152 0.0551; neighbours 2 I at 1.93–2.15 Å, 1 Pr at 2.57 Å
O ×2 at 0.4255 0.0838 0.9444; neighbours 2 I at 1.92–2.16 Å, 1 Pr at 2.56 Å
O ×2 at 0.6872 0.5215 0.9182; neighbours 1 I at 1.87 Å, 2 Pr at 2.28–2.61 Å
O ×2 at 0.1385 0.9788 0.0825; neighbours 1 I at 1.87 Å, 2 Pr at 2.28–2.61 Å
O ×2 at 0.0534 0.5168 0.7839; neighbours 1 I at 1.74 Å
O ×2 at 0.4280 0.9863 0.2162; neighbours 1 I at 1.74 Å
O ×2 at 0.6416 0.4601 0.4179; neighbours 1 Cl at 1.41 Å
O ×2 at 0.2455 0.9829 0.5416; neighbours 1 Cl at 1.41 Å
O ×2 at 0.7810 0.2826 0.4052; neighbours 1 Cl at 1.41 Å
O ×2 at 0.0202 0.1000 0.6175; neighbours 1 Cl at 1.41 Å
O ×2 at 0.0415 0.4298 0.4114; neighbours 1 Cl at 1.48 Å
O ×2 at 0.4243 0.1276 0.5939; neighbours 1 Cl at 1.48 Å
O ×2 at 0.8319 0.3458 0.5410; neighbours 1 Cl at 1.47 Å
O ×2 at 0.2461 0.1829 0.4710; neighbours 1 Cl at 1.48 Å
O ×2 at 0.5891 0.6530 0.7183; neighbours 1 O at 1.20 Å
O ×2 at 0.8635 0.6981 0.3003; neighbours 1 O at 1.21 Å
Volume 255.3 Å³ per formula unit, formation energy −8.32 eV per formula unit

PbICl
Space group Pnma (No. 62), 12 atoms in the conventional cell
Cell: a = 8.258 Å, b = 4.468 Å, c = 9.758 Å
Pb ×4 at 0.1796 0.7500 0.8579; neighbours 4 Cl at 2.81–3.28 Å, 5 I at 3.19–3.91 Å
I ×4 at 0.9801 0.7500 0.3327; neighbours 5 Pb at 3.19–3.91 Å
Cl ×4 at 0.1448 0.2500 0.0567; neighbours 4 Pb at 2.81–3.28 Å
Volume 90.0 Å³ per formula unit, formation energy −2.79 eV per formula unit